Crystal structure (calculated, ±0.03 eV per atom)

### Li4Fe3Nb2O10
Space group P-1 (No. 2), 19 atoms in the conventional cell
Cell: a = 5.215 Å, b = 5.300 Å, c = 7.937 Å, α = 101.81 °, β = 109.00 °, γ = 101.06 °
Li ×2 at 0.8527 0.2555 0.3869; neighbours 5 O at 1.99–2.24 Å
Li ×2 at 0.3347 0.3871 0.7689; neighbours 5 O at 1.99–2.31 Å
Nb ×2 at 0.7466 0.0984 0.6927; neighbours 6 O at 1.91–2.14 Å
Fe ×1 at 0.5000 0.0000 0.0000; neighbours 6 O at 2.04–2.18 Å
Fe ×2 at 0.8957 0.6748 0.8806; neighbours 6 O at 2.00–2.49 Å
O ×2 at 0.9422 0.4150 0.6589; neighbours 1 Nb at 1.91 Å, 3 Li at 2.00–2.03 Å, 1 Fe at 2.11 Å
O ×2 at 0.4565 0.2200 0.2269; neighbours 2 Li at 1.99–2.15 Å, 2 Fe at 2.00–2.04 Å, 1 Nb at 2.14 Å
O ×2 at 0.3381 0.1175 0.5557; neighbours 2 Nb at 1.93–2.09 Å, 2 Li at 1.99–2.24 Å
O ×2 at 0.7156 0.3204 0.9261; neighbours 1 Nb at 2.05 Å, 3 Fe at 2.09–2.14 Å, 1 Li at 2.11 Å
O ×2 at 0.9111 0.9729 0.1721; neighbours 1 Nb at 1.91 Å, 3 Fe at 2.13–2.49 Å, 2 Li at 2.17–2.31 Å
Volume 194.9 Å³ per formula unit, formation energy −42.72 eV per formula unit


Crystal structures (±0.7 kcal/mol per atom)

Li3FeNb4O12
Space group P1 (No. 1), 20 atoms in the conventional cell
Cell: a = 5.120 Å, b = 5.544 Å, c = 7.469 Å, α = 84.48 °, β = 89.42 °, γ = 89.57 °
Li ×1 at 0.5009 0.9279 0.2198
Li ×1 at 0.9971 0.4366 0.2176
Li ×1 at 0.4992 0.9319 0.7227
Nb ×1 at 0.9970 0.9887 0.0022
Nb ×1 at 0.4973 0.5069 0.5116
Nb ×1 at 1.0000 0.0082 0.4946
Nb ×1 at 0.5050 0.4890 0.0146
Fe ×1 at 0.0080 0.4226 0.6935
O ×1 at 0.6852 0.2127 0.5865
O ×1 at 0.8675 0.0444 0.2573
O ×1 at 0.6833 0.8455 0.9555
O ×1 at 0.8084 0.7212 0.5826
O ×1 at 0.1933 0.7168 0.0840
O ×1 at 0.6259 0.5429 0.2603
O ×1 at 0.3734 0.5501 0.7695
O ×1 at 0.8279 0.3494 0.9481
O ×1 at 0.1718 0.3420 0.4496
O ×1 at 0.3106 0.2147 0.0838
O ×1 at 0.1327 0.0463 0.7622
O ×1 at 0.3155 0.8429 0.4545
Volume 211.0 Å³ per formula unit, formation energy -1208 kcal/mol

---

Li5Fe5Nb2O12
Space group P1 (No. 1), 24 atoms in the conventional cell
Cell: a = 5.059 Å, b = 5.153 Å, c = 10.060 Å, α = 84.51 °, β = 78.19 °, γ = 60.88 °
Li ×1 at 0.6904 0.1433 0.5048
Li ×1 at 0.8178 0.8606 0.9898
Li ×1 at 0.1689 0.1445 0.9980
Li ×1 at 0.3241 0.8610 0.5118
Li ×1 at 0.9210 0.1590 0.7493
Nb ×1 at 0.2375 0.5062 0.7498
Nb ×1 at 0.7440 0.5376 0.2511
Fe ×1 at 0.0508 0.8304 0.2475
Fe ×1 at 0.5044 0.4888 0.9929
Fe ×1 at 0.0094 0.4924 0.5035
Fe ×1 at 0.4439 0.1252 0.2496
Fe ×1 at 0.5972 0.8304 0.7517
O ×1 at 0.2000 0.8143 0.8682
O ×1 at 0.9890 0.8203 0.6275
O ×1 at 0.3719 0.5075 0.3643
O ×1 at 0.1263 0.4965 0.1234
O ×1 at 0.5249 0.1732 0.8637
O ×1 at 0.2964 0.1856 0.6333
O ×1 at 0.6897 0.8303 0.3917
O ×1 at 0.4731 0.8200 0.1224
O ×1 at 0.8854 0.4917 0.8731
O ×1 at 0.6206 0.5056 0.6363
O ×1 at 0.0224 0.1892 0.3638
O ×1 at 0.7907 0.1863 0.1324
Volume 224.2 Å³ per formula unit, formation energy -1156 kcal/mol